# Crystal structures (computed, machine-learned potential, ±1.2 kcal/mol per atom)

AgIn2Te3I
Space group Cm (No. 8), 14 atoms in the conventional cell
Cell: a = 14.533 Å, b = 4.396 Å, c = 7.827 Å, β = 100.20 °
In ×2 at 0.9354 0.5000 0.8212; neighbours 1 I at 2.75 Å, 3 Te at 2.75–2.82 Å
In ×2 at 0.6930 0.5000 0.0620; neighbours 4 Te at 2.76–2.82 Å
Ag ×2 at 0.6859 0.0000 0.5323; neighbours 3 Te at 2.72–2.76 Å, 1 I at 2.85 Å
Te ×2 at 0.9971 0.0000 0.0360; neighbours 3 In at 2.82 Å
Te ×2 at 0.7698 0.0000 0.2485; neighbours 1 Ag at 2.72 Å, 2 In at 2.76 Å
Te ×2 at 0.7435 0.5000 0.7371; neighbours 2 In at 2.75–2.77 Å, 2 Ag at 2.76 Å
I ×2 at 0.9877 0.5000 0.5003; neighbours 1 In at 2.75 Å, 1 Ag at 2.85 Å
Volume 246.1 Å³ per formula unit, formation energy -64 kcal/mol

---

Na13Ca7S12ClO48F2
Space group P1 (No. 1), 83 atoms in the conventional cell
Cell: a = 9.363 Å, b = 9.412 Å, c = 13.624 Å, α = 90.51 °, β = 90.41 °, γ = 119.77 °
Na: neighbours 6 to 9 O at 2.28–3.03 Å, 0 to 1 Cl at 2.64–2.68 Å
Ca: neighbours 0 to 1 F at 2.26–2.31 Å, 6 to 7 O at 2.30–3.12 Å, 0 to 1 Cl at 2.67–3.55 Å
S: neighbours 4 O at 1.46–1.49 Å
Cl: neighbours 2 Na at 2.64–2.68 Å, 4 Ca at 2.67–3.55 Å
O: neighbours 1 S at 1.46–1.49 Å, 0 to 3 Na at 2.28–3.03 Å, 0 to 3 Ca at 2.30–3.12 Å
F: neighbours 3 Ca at 2.26–2.31 Å
Volume 1042.0 Å³ per formula unit, formation energy -4485 kcal/mol

---

K4SrU3O12
Space group Im-3m (No. 229), 40 atoms in the conventional cell
Cell: a = 8.661 Å
K ×8 at 0.2500 0.7500 0.2500; neighbours 12 O at 3.06 Å
Sr ×2 at 0.0000 0.0000 0.0000; neighbours 6 O at 2.41 Å
U ×6 at 0.0000 0.0000 0.5000; neighbours 6 O at 1.92–2.17 Å
O ×12 at 0.0000 0.2783 0.0000; neighbours 1 U at 1.92 Å, 1 Sr at 2.41 Å, 4 K at 3.07 Å
O ×12 at 0.7500 0.0000 0.5000; neighbours 2 U at 2.17 Å, 4 K at 3.06 Å
Volume 324.8 Å³ per formula unit, formation energy -1412 kcal/mol

---

Tb5Pt4
Space group Pnma (No. 62), 36 atoms in the conventional cell
Cell: a = 7.412 Å, b = 14.605 Å, c = 7.541 Å
Tb ×8 at 0.1576 0.3783 0.6669; neighbours 6 Pt at 2.81–3.00 Å, 10 Tb at 3.40–4.06 Å
Tb ×8 at 0.0006 0.4064 0.1793; neighbours 7 Pt at 2.95–3.26 Å, 11 Tb at 3.53–4.57 Å
Tb ×4 at 0.3202 0.2500 0.0111; neighbours 6 Pt at 2.79–3.15 Å, 8 Tb at 3.40–3.53 Å
Pt ×8 at 0.1821 0.5407 0.4666; neighbours 8 Tb at 2.81–3.26 Å, 1 Pt at 2.99 Å
Pt ×4 at 0.9535 0.2500 0.8860; neighbours 1 Pt at 2.75 Å, 8 Tb at 2.88–3.20 Å
Pt ×4 at 0.1891 0.2500 0.3585; neighbours 1 Pt at 2.75 Å, 8 Tb at 2.79–3.26 Å
Volume 204.1 Å³ per formula unit, formation energy -228 kcal/mol

---

LaPdSn2
Space group Cmcm (No. 63), 16 atoms in the conventional cell
Cell: a = 4.459 Å, b = 19.167 Å, c = 4.551 Å
La ×4 at 0.0000 0.1072 0.2500; neighbours 10 Sn at 3.42–3.62 Å, 5 Pd at 3.45–4.16 Å, 6 La at 4.46–4.70 Å
Sn ×4 at 0.5000 0.2487 0.2500; neighbours 4 Pd at 2.66 Å, 4 Sn at 3.19 Å, 4 La at 3.51–3.58 Å
Sn ×4 at 0.0000 0.4582 0.2500; neighbours 1 Pd at 2.57 Å, 2 Sn at 2.78 Å, 6 La at 3.42–3.62 Å
Pd ×4 at 0.0000 0.3241 0.2500; neighbours 5 Sn at 2.57–2.67 Å, 5 La at 3.45–4.16 Å
Volume 97.2 Å³ per formula unit, formation energy -84 kcal/mol

---

ZrH2
Space group Fm-3m (No. 225), 12 atoms in the conventional cell
Cell: a = 4.762 Å
Zr ×4 at 0.0000 0.0000 0.5000; neighbours 8 H at 2.06 Å
H ×8 at 0.7500 0.7500 0.2500; neighbours 4 Zr at 2.06 Å
Volume 27.0 Å³ per formula unit, formation energy -42 kcal/mol

---

YbTe
Space group Fm-3m (No. 225), 8 atoms in the conventional cell
Cell: a = 6.318 Å
Yb ×4 at 0.5000 0.0000 0.5000; neighbours 6 Te at 3.16 Å, 12 Yb at 4.47 Å
Te ×4 at 0.5000 0.0000 0.0000; neighbours 6 Yb at 3.16 Å
Volume 63.0 Å³ per formula unit, formation energy -85 kcal/mol

---

DyBr2
Space group Pbca (No. 61), 24 atoms in the conventional cell
Cell: a = 7.131 Å, b = 13.880 Å, c = 7.417 Å
Dy ×8 at 0.7283 0.3891 0.0480; neighbours 7 Br at 2.95–3.08 Å
Br ×8 at 0.0036 0.4677 0.7664; neighbours 4 Dy at 3.03–3.08 Å
Br ×8 at 0.8455 0.2973 0.3922; neighbours 3 Dy at 2.95–3.05 Å
Volume 91.8 Å³ per formula unit, formation energy -135 kcal/mol


# Reaction energies between solids at 0 K

3 AgI + NdCl3 = 3 AgCl + NdI3
Formation energies (eV): AgI -0.646; NdCl3 -10.754; AgCl -1.321; NdI3 -6.155.
ΔE = 3×(-1.321) + 1×(-6.155) − 3×(-0.646) − 1×(-10.754) ≈ 2.57 ± 0.07 eV

CaBr2 + SrI2 = CaI2 + SrBr2
Formation energies (eV): CaBr2 -6.963; SrI2 -5.885; CaI2 -5.569; SrBr2 -7.359.
ΔE = 1×(-5.569) + 1×(-7.359) − 1×(-6.963) − 1×(-5.885) ≈ -0.08 ± 0.04 eV


# Polymorphs of Ag3SI (±0.8 kcal/mol)

A) P2_1, 115.5 Å³ per formula unit, relative energy 0.0 kcal/mol; a = 4.544 Å, b = 4.769 Å, c = 10.664 Å, β = 91.8 °
   Ag (0.692, 0.522, 0.703): 2 S at 2.53–2.55 Å, 2 I at 2.90–3.25 Å
   Ag (0.946, 0.024, 0.832): 1 S at 2.56 Å, 3 I at 2.84–3.07 Å
   Ag (0.143, 0.207, 0.555): 3 S at 2.49–2.60 Å
   S (0.338, 0.520, 0.379): 6 Ag at 2.49–2.60 Å
   I (0.258, 0.526, 0.896): 5 Ag at 2.84–3.25 Å

B) R3, 114.2 Å³ per formula unit, relative energy 0.2 kcal/mol; a = 6.871 Å, c = 8.379 Å
   Ag (0.946, 0.405, 0.022): 2 S at 2.52–2.56 Å, 2 I at 2.99–3.17 Å
   S (0.667, 0.333, 0.797): 6 Ag at 2.52–2.56 Å
   I (0.667, 0.333, 0.340): 6 Ag at 2.99–3.17 Å

C) Pm-3m, 118.5 Å³ per formula unit, relative energy 5.4 kcal/mol; a = 4.912 Å
   Ag (0.500, 0.500, 0.000): 2 S at 2.46 Å, 4 I at 3.47 Å
   S (0.500, 0.500, 0.500): 6 Ag at 2.46 Å
   I (0.000, 0.000, 0.000): 12 Ag at 3.47 Å


# Lowest-energy products of mixtures of solids, 0 K

3 AgI + Ga -> 3 Ag + GaI3   -0.39 ± 0.14 eV
Ga2O3 + 2 Nd -> 2 Ga + Nd2O3   -7.34 ± 0.14 eV


# Crystal structures (±0.03 eV per atom)

AgBiI4
Space group Imma (No. 74), 24 atoms in the conventional cell
Cell: a = 8.473 Å, b = 8.615 Å, c = 12.096 Å
Ag ×4 at 0.7500 0.2500 0.2500
Bi ×4 at 0.5000 0.5000 0.5000
I ×8 at 0.0000 0.4926 0.2523
I ×8 at 0.7617 0.7500 0.4882
Volume 220.8 Å³ per formula unit, formation energy -2.16 eV per formula unit

K2AgBiI6
Space group Fm-3m (No. 225), 40 atoms in the conventional cell
Cell: a = 11.891 Å
K ×8 at 0.7500 0.2500 0.7500
Ag ×4 at 0.0000 0.0000 0.0000
Bi ×4 at 0.5000 0.0000 0.0000
I ×24 at 0.2545 0.5000 0.0000
Volume 420.3 Å³ per formula unit, formation energy -8.20 eV per formula unit

Rb2AgBiI6
Space group Fm-3m (No. 225), 40 atoms in the conventional cell
Cell: a = 11.904 Å
Rb ×8 at 0.7500 0.7500 0.7500
Ag ×4 at 0.5000 0.5000 0.5000
Bi ×4 at 0.5000 0.5000 0.0000
I ×24 at 0.2544 0.5000 0.5000
Volume 421.7 Å³ per formula unit, formation energy -8.77 eV per formula unit


# Reaction energies between solids at 0 K

12 AgI + Zr3N4 = 4 Ag3N + 3 ZrI4
Formation energies (eV): AgI -0.646; Zr3N4 -11.784; Ag3N 3.303; ZrI4 -5.165.
ΔE = 4×(3.303) + 3×(-5.165) − 12×(-0.646) − 1×(-11.784) ≈ 17.25 ± 1.1 eV

2 Sr3N2 + 3 ZrS2 = 6 SrS + Zr3N4
Formation energies (eV): Sr3N2 -2.964; ZrS2 -5.228; SrS -4.971; Zr3N4 -11.784.
ΔE = 6×(-4.971) + 1×(-11.784) − 2×(-2.964) − 3×(-5.228) ≈ -20.00 ± 0.6 eV

3 BeTe + Zn3N2 = Be3N2 + 3 ZnTe
Formation energies (eV): BeTe -1.117; Zn3N2 -0.239; Be3N2 -6.229; ZnTe -1.214.
ΔE = 1×(-6.229) + 3×(-1.214) − 3×(-1.117) − 1×(-0.239) ≈ -6.28 ± 0.4 eV

2 KI + MgCl2 = 2 KCl + MgI2
Formation energies (eV): KI -3.41; MgCl2 -6.67; KCl -4.53; MgI2 -3.81.
ΔE = 2×(-4.53) + 1×(-3.81) − 2×(-3.41) − 1×(-6.67) = 0.62 ± 0.05 eV

3 K2Se + 2 AlBr3 = 6 KBr + Al2Se3
Formation energies (eV): K2Se -3.842; AlBr3 -5.154; KBr -4.010; Al2Se3 -5.270.
ΔE = 6×(-4.010) + 1×(-5.270) − 3×(-3.842) − 2×(-5.154) ≈ -7.50 ± 0.5 eV

Al2Se3 + Lu2Te3 = Al2Te3 + Lu2Se3
Formation energies (eV): Al2Se3 -5.27; Lu2Te3 -7.89; Al2Te3 -2.83; Lu2Se3 -10.60.
ΔE = 1×(-2.83) + 1×(-10.60) − 1×(-5.27) − 1×(-7.89) = -0.27 ± 0.3 eV

ScF3 + NdN = ScN + NdF3
Formation energies (eV): ScF3 -17.13; NdN -3.16; ScN -4.27; NdF3 -17.61.
ΔE = 1×(-4.27) + 1×(-17.61) − 1×(-17.13) − 1×(-3.16) = -1.59 ± 0.2 eV

2 LiI + Cs2Te = Li2Te + 2 CsI
Formation energies (eV): LiI -2.82; Cs2Te -3.67; Li2Te -3.60; CsI -3.61.
ΔE = 1×(-3.60) + 2×(-3.61) − 2×(-2.82) − 1×(-3.67) = -1.51 ± 0.2 eV

Li3N + 3 NaCl = 3 LiCl + Na3N
Formation energies (eV): Li3N -1.739; NaCl -4.278; LiCl -4.250; Na3N 0.818.
ΔE = 3×(-4.250) + 1×(0.818) − 1×(-1.739) − 3×(-4.278) ≈ 2.64 ± 0.3 eV

3 Li2Se + 2 LuBr3 = 6 LiBr + Lu2Se3
Formation energies (eV): Li2Se -4.360; LuBr3 -7.962; LiBr -3.573; Lu2Se3 -10.598.
ΔE = 6×(-3.573) + 1×(-10.598) − 3×(-4.360) − 2×(-7.962) ≈ -3.03 ± 0.5 eV


# Lowest-energy products of mixtures of solids, 0 K

4 AgI + Hf ⟶ 4 Ag + HfI4   -2.56 ± 0.18 eV
Sc2Se3 + Cd: no products of lower energy found
Tb2O3 + CoO: no products of lower energy found
Al2O3 + Rb2O ⟶ 2 RbAlO2   -2.31 ± 0.13 eV
CoBr2 + HoBr3: no products of lower energy found
CdO + Pb: no products of lower energy found
3 PbS2 + 4 La ⟶ 3 Pb + 2 La2S3   -22.14 ± 0.4 eV
LuBr3 + W: no products of lower energy found
3 Sb2O5 + 4 Tl ⟶ Sb2O3 + 4 TlSbO3   -4.13 ± 0.5 eV
SnTe + Mg ⟶ Sn + MgTe   -1.56 ± 0.12 eV


# Reaction energies between solids at 0 K

2 AgI + HgI2 -> Ag2HgI4
Formation energies (kJ/mol): AgI -62; HgI2 -105; Ag2HgI4 -234.
ΔE = 1×(-234) − 2×(-62) − 1×(-105) = -5 ± 5 kJ/mol

PbO2 + SO2 -> PbSO4
Formation energies (kJ/mol): PbO2 -271.6; SO2 -338.9; PbSO4 -928.1.
ΔE = 1×(-928.1) − 1×(-271.6) − 1×(-338.9) ≈ -318 ± 13 kJ/mol

2 CaO + 3 SeO2 -> Ca2Se3O8
Formation energies (kJ/mol): CaO -635; SeO2 -230; Ca2Se3O8 -2340.
ΔE = 1×(-2340) − 2×(-635) − 3×(-230) = -380 ± 40 kJ/mol

MnF4 + LiF -> LiMnF5
Formation energies (kJ/mol): MnF4 -1109; LiF -620; LiMnF5 -1766.
ΔE = 1×(-1766) − 1×(-1109) − 1×(-620) = -37 ± 5 kJ/mol

2 SiO2 + 3 PbO -> Pb3Si2O7
Formation energies (kJ/mol): SiO2 -921.9; PbO -217.4; Pb3Si2O7 -2519.4.
ΔE = 1×(-2519.4) − 2×(-921.9) − 3×(-217.4) ≈ -23 ± 19 kJ/mol

3 Ag2Se + Rb2Se -> 2 RbAg3Se2
Formation energies (kJ/mol): Ag2Se -41.4; Rb2Se -361.6; RbAg3Se2 -300.8.
ΔE = 2×(-300.8) − 3×(-41.4) − 1×(-361.6) ≈ -116 ± 30 kJ/mol


# M2AgGaI6, M = K, Rb and Cs, space group Fm-3m (No. 225) (±0.7 kcal/mol per atom)

| compound | a (Å) | M–I distance (Å) | formation energy (kcal/mol) |
| --- | --- | --- | --- |
| K2AgGaI6 | 11.406 | 4.03 | -196 |
| Rb2AgGaI6 | 11.431 | 4.04 | -209 |
| Cs2AgGaI6 | 11.489 | 4.06 | -225 |


# Reaction energies between solids at 0 K

2 AgI + CdI2 -> Ag2CdI4   0.00 ± 0.05 eV
ZrF4 + SrF2 -> SrZrF6   -0.34 ± 0.06 eV